Relaxed crystal structures (computed, machine-learned potential, ±0.03 eV per atom)

### Ni5P4O16
Space group P-1 (No. 2), 25 atoms in the conventional cell
Cell: a = 5.744 Å, b = 7.722 Å, c = 8.342 Å, α = 63.72 °, β = 86.24 °, γ = 76.66 °
Ni ×2 at 0.0452 0.7749 0.7594; neighbours 5 O at 1.93–2.15 Å
Ni ×2 at 0.3660 0.3683 0.6495; neighbours 4 O at 1.93–2.00 Å
Ni ×1 at 0.0000 0.0000 0.0000; neighbours 6 O at 1.96–2.25 Å
P ×2 at 0.9238 0.2111 0.6355; neighbours 4 O at 1.50–1.56 Å
P ×2 at 0.6174 0.5908 0.0015; neighbours 3 O at 1.47–1.61 Å, 1 P at 2.17 Å
O ×2 at 0.1120 0.2310 0.7479; neighbours 1 P at 1.55 Å, 2 Ni at 1.93–2.25 Å
O ×2 at 0.3059 0.5089 0.7999; neighbours 1 P at 1.53 Å, 2 Ni at 1.96–2.15 Å
O ×2 at 0.2986 0.6114 0.4203; neighbours 1 P at 1.56 Å, 2 Ni at 1.98–2.00 Å
O ×2 at 0.9602 0.8109 0.5229; neighbours 1 P at 1.50 Å, 1 Ni at 1.95 Å
O ×2 at 0.1992 0.7696 0.9762; neighbours 1 O at 1.48 Å, 2 Ni at 1.96–2.05 Å
O ×2 at 0.8356 0.0263 0.7690; neighbours 1 P at 1.54 Å, 2 Ni at 2.07–2.11 Å
O ×2 at 0.5576 0.1932 0.0609; neighbours 1 O at 1.48 Å, 1 P at 1.61 Å
O ×2 at 0.1913 0.3792 0.1280; neighbours 1 P at 1.47 Å, 1 Ni at 1.93 Å
Volume 322.5 Å³ per formula unit, formation energy -40.10 eV per formula unit

---

### NiP4O12
Space group P-1 (No. 2), 34 atoms in the conventional cell
Cell: a = 4.866 Å, b = 9.572 Å, c = 10.455 Å, α = 72.79 °, β = 86.25 °, γ = 82.97 °
Ni ×1 at 0.5000 0.5000 0.0000; neighbours 6 O at 1.85–2.06 Å
Ni ×1 at 0.5000 0.0000 0.5000; neighbours 6 O at 1.87–2.04 Å
P ×2 at 0.0275 0.2874 0.0621; neighbours 4 O at 1.48–1.60 Å
P ×2 at 0.6792 0.2357 0.6364; neighbours 4 O at 1.48–1.58 Å
P ×2 at 0.2900 0.3566 0.8043; neighbours 4 O at 1.45–1.63 Å
P ×2 at 0.0014 0.9521 0.6837; neighbours 4 O at 1.50–1.58 Å
O ×2 at 0.0714 0.1266 0.1668; neighbours 2 P at 1.56–1.60 Å
O ×2 at 0.5990 0.5188 0.1618; neighbours 1 P at 1.51 Å, 1 Ni at 1.85 Å
O ×2 at 0.5052 0.8109 0.4467; neighbours 1 P at 1.48 Å, 1 Ni at 2.04 Å
O ×2 at 0.5585 0.2493 0.7739; neighbours 2 P at 1.55–1.63 Å
O ×2 at 0.2778 0.6831 0.9617; neighbours 1 P at 1.50 Å, 1 Ni at 1.89 Å
O ×2 at 0.3076 0.9207 0.6607; neighbours 1 P at 1.50 Å, 1 Ni at 1.87 Å
O ×2 at 0.0935 0.3917 0.6977; neighbours 1 P at 1.45 Å
O ×2 at 0.2297 0.6184 0.4571; neighbours 1 P at 1.55 Å
O ×2 at 0.1855 0.2438 0.9394; neighbours 2 P at 1.59 Å
O ×2 at 0.0630 0.8819 0.3173; neighbours 2 P at 1.58 Å
O ×2 at 0.1753 0.0867 0.4098; neighbours 1 P at 1.50 Å, 1 Ni at 1.87 Å
O ×2 at 0.1728 0.3939 0.1019; neighbours 1 P at 1.48 Å, 1 Ni at 2.06 Å
Volume 230.7 Å³ per formula unit, formation energy -33.25 eV per formula unit

---

### Ni4P7O24
Space group P-1 (No. 2), 70 atoms in the conventional cell
Cell: a = 9.840 Å, b = 10.177 Å, c = 10.293 Å, α = 109.31 °, β = 110.35 °, γ = 106.51 °
Ni ×2 at 0.5039 0.1172 0.2584; neighbours 6 O at 1.82–1.92 Å
Ni ×2 at 0.9956 0.6156 0.9256; neighbours 6 O at 1.83–2.14 Å
Ni ×2 at 0.4952 0.3389 0.1139; neighbours 6 O at 1.91–2.09 Å
Ni ×2 at 0.0021 0.1665 0.5787; neighbours 6 O at 1.83–2.29 Å
P ×2 at 0.7638 0.5567 0.0611; neighbours 4 O at 1.50–1.53 Å
P ×2 at 0.2678 0.8213 0.8873; neighbours 4 O at 1.49–1.58 Å
P ×2 at 0.7580 0.6205 0.4810; neighbours 4 O at 1.46–1.60 Å
P ×2 at 0.7323 0.9762 0.2474; neighbours 4 O at 1.46–1.59 Å
P ×2 at 0.8013 0.0656 0.7484; neighbours 4 O at 1.49–1.63 Å
P ×2 at 0.8103 0.3872 0.5679; neighbours 4 O at 1.48–1.61 Å
P ×2 at 0.7775 0.7931 0.7863; neighbours 4 O at 1.47–1.57 Å
O ×2 at 0.8874 0.7554 0.8899; neighbours 1 P at 1.47 Å, 1 Ni at 2.06 Å
O ×2 at 0.1512 0.7820 0.1195; neighbours 1 P at 1.49 Å, 1 Ni at 1.83 Å
O ×2 at 0.3848 0.0355 0.3430; neighbours 1 P at 1.55 Å, 1 Ni at 1.86 Å
O ×2 at 0.3748 0.9378 0.0573; neighbours 1 P at 1.49 Å, 1 Ni at 1.89 Å
O ×2 at 0.6229 0.2885 0.4591; neighbours 1 P at 1.56 Å, 1 Ni at 1.86 Å
O ×2 at 0.3525 0.4320 0.0750; neighbours 1 P at 1.53 Å, 1 Ni at 1.91 Å
O ×2 at 0.8288 0.4463 0.7325; neighbours 1 P at 1.52 Å, 1 Ni at 1.86 Å
O ×2 at 0.3677 0.2088 0.1883; neighbours 1 P at 1.54 Å, 2 Ni at 1.92–2.08 Å
O ×2 at 0.1416 0.4639 0.4608; neighbours 2 P at 1.58–1.61 Å
O ×2 at 0.3646 0.9684 0.6761; neighbours 1 P at 1.54 Å, 1 Ni at 1.82 Å
O ×2 at 0.3021 0.3251 0.3938; neighbours 2 P at 1.57–1.60 Å
O ×2 at 0.1270 0.0380 0.1850; neighbours 2 P at 1.57–1.63 Å
O ×2 at 0.3875 0.4872 0.6729; neighbours 1 P at 1.46 Å, 1 Ni at 1.95 Å
O ×2 at 0.1474 0.9272 0.3701; neighbours 1 P at 1.49 Å, 1 Ni at 1.85 Å
O ×2 at 0.8924 0.5258 0.0224; neighbours 1 P at 1.53 Å, 2 Ni at 1.91–2.14 Å
O ×2 at 0.0871 0.6874 0.4627; neighbours 1 P at 1.48 Å, 1 Ni at 2.02 Å
O ×2 at 0.3582 0.1743 0.8962; neighbours 1 P at 1.46 Å, 1 Ni at 1.94 Å
O ×2 at 0.8715 0.3273 0.1592; neighbours 1 P at 1.51 Å, 1 Ni at 1.87 Å
O ×2 at 0.1834 0.8945 0.7915; neighbours 2 P at 1.58–1.59 Å
O ×2 at 0.1299 0.2273 0.4938; neighbours 1 P at 1.50 Å, 1 Ni at 1.85 Å
O ×2 at 0.1257 0.0134 0.6182; neighbours 1 P at 1.53 Å, 2 Ni at 1.87–2.29 Å
O ×2 at 0.3703 0.7723 0.8111; neighbours 1 P at 1.57 Å, 2 Ni at 1.91–2.09 Å
O ×2 at 0.3572 0.5921 0.9598; neighbours 1 P at 1.53 Å, 1 Ni at 1.93 Å
O ×2 at 0.8356 0.6949 0.2187; neighbours 1 P at 1.50 Å, 1 Ni at 1.83 Å
Volume 407.0 Å³ per formula unit, formation energy -66.16 eV per formula unit